Polymorphs of ZrCu2Al (computed, ±3 kJ/mol)

a) Fm-3m, 59.6 Å³ per formula unit, energy above the lowest 0.0 kJ/mol; a = 6.201 Å
   Zr (0.000, 0.000, 0.000): 8 Cu at 2.69 Å, 6 Al at 3.10 Å
   Al (0.500, 0.000, 0.000): 8 Cu at 2.69 Å, 6 Zr at 3.10 Å
   Cu (0.250, 0.250, 0.250): 4 Al at 2.69 Å, 4 Zr at 2.69 Å, 6 Cu at 3.10 Å
b) P4/mmm, 59.8 Å³ per formula unit, energy above the lowest 65.7 kJ/mol; a = 2.970 Å, c = 6.775 Å
   Zr (0.000, 0.000, 0.500): 8 Cu at 2.86 Å, 8 Zr at 2.97–4.20 Å, 2 Al at 3.39 Å
   Al (0.000, 0.000, 0.000): 8 Cu at 2.55 Å, 4 Al at 2.97 Å, 2 Zr at 3.39 Å
   Cu (0.500, 0.500, 0.787): 4 Al at 2.55 Å, 4 Zr at 2.86 Å, 5 Cu at 2.89–2.97 Å

---

Polymorphs of ZrCu2Zn

a) P4/mmm, 59.5 Å³ per formula unit, relative energy 50.5 kJ/mol
   Zr: 8 Cu at 2.84 Å, 8 Zr at 3.01–4.26 Å, 2 Zn at 3.28 Å
   Zn: 8 Cu at 2.55 Å, 4 Zn at 3.01 Å, 2 Zr at 3.28 Å
   Cu: 4 Zn at 2.55 Å, 5 Cu at 2.81–3.01 Å, 4 Zr at 2.84 Å

b) Fm-3m, 58.8 Å³ per formula unit, relative energy 0.0 kJ/mol
   Zr: 8 Cu at 2.67 Å, 6 Zn at 3.09 Å, 12 Zr at 4.36 Å
   Zn: 8 Cu at 2.67 Å, 6 Zr at 3.09 Å
   Cu: 4 Zr at 2.67 Å, 4 Zn at 2.67 Å, 6 Cu at 3.09 Å